Relaxed crystal structures (calculated, machine-learned potential, ±5 kJ/mol per atom)

Ce3Hf
Space group Pm-3m (No. 221), 4 atoms in the conventional cell
Cell: a = 4.820 Å
Ce ×3; neighbours 14 Ce at 3.41–4.82 Å, 4 Hf at 3.41 Å
Hf ×1; neighbours 12 Ce at 3.41 Å
Volume 112.0 Å³ per formula unit, formation energy 47 kJ/mol
Same arrangement of atoms: Gd3Ga, La3Zn, Ta3Bi, Nd3Hf

Cu8NO11
Space group Fmm2 (No. 42), 80 atoms in the conventional cell
Cell: a = 8.918 Å, b = 9.307 Å, c = 10.105 Å
Cu ×8; neighbours 4 O at 1.96–2.00 Å
Cu ×8; neighbours 5 O at 1.96–2.41 Å
Cu ×4; neighbours 4 O at 1.90 Å, 1 Cu at 2.38 Å
Cu ×8; neighbours 4 O at 1.94 Å
Cu ×4; neighbours 4 O at 1.86 Å, 1 Cu at 2.38 Å
N ×4; neighbours 3 O at 1.24–1.26 Å
O ×16; neighbours 4 Cu at 1.90–1.96 Å
O ×16; neighbours 4 Cu at 1.86–2.00 Å
O ×8; neighbours 1 N at 1.24 Å, 1 Cu at 2.41 Å
O ×4; neighbours 1 N at 1.26 Å
Volume 209.7 Å³ per formula unit, formation energy -1215 kJ/mol

MgMo4Te4Se2S2
Space group P1 (No. 1), 13 atoms in the conventional cell
Cell: a = 3.354 Å, b = 3.354 Å, c = 39.631 Å, α = 89.03 °, β = 88.36 °, γ = 60.00 °
Mg ×1; neighbours 1 Se at 2.82 Å, 1 Te at 3.08 Å
Te ×1; neighbours 3 Mo at 2.69 Å
Te ×1; neighbours 3 Mo at 2.68 Å
Te ×1; neighbours 3 Mo at 2.68 Å, 1 Mg at 3.08 Å
Te ×1; neighbours 3 Mo at 2.69 Å
Mo ×1; neighbours 6 Se at 2.53 Å
Mo ×1; neighbours 6 S at 2.45 Å
Mo ×1; neighbours 6 Te at 2.68 Å, 6 Mo at 3.35 Å
Mo ×1; neighbours 6 Te at 2.68 Å, 6 Mo at 3.35 Å
Se ×1; neighbours 3 Mo at 2.53 Å
Se ×1; neighbours 3 Mo at 2.54 Å, 1 Mg at 2.82 Å
S ×1; neighbours 3 Mo at 2.45 Å
S ×1; neighbours 3 Mo at 2.45 Å
Volume 386.0 Å³ per formula unit, formation energy -583 kJ/mol